Crystal structure (calculated, ±0.05 eV per atom)

### WB4
Space group P1 (No. 1), 20 atoms in the conventional cell
Cell: a = 5.242 Å, b = 5.289 Å, c = 7.075 Å, α = 78.92 °, β = 79.16 °, γ = 60.31 °
B ×1 at 0.8269 0.6795 0.1866; neighbours 4 B at 1.66–1.93 Å, 2 W at 2.37–2.39 Å
B ×1 at 0.5091 0.1664 0.7397; neighbours 3 B at 1.83–1.92 Å, 4 W at 2.38–2.99 Å
B ×1 at 0.1562 0.5028 0.7516; neighbours 3 B at 1.83–1.92 Å, 4 W at 2.37–3.03 Å
B ×1 at 0.5001 0.6877 0.2205; neighbours 4 B at 1.66–1.99 Å, 2 W at 2.32–2.34 Å
B ×1 at 0.7044 0.0314 0.0066; neighbours 4 B at 1.70–1.93 Å, 3 W at 2.29–2.57 Å
B ×1 at 0.6376 0.2850 0.4914; neighbours 4 B at 1.69–1.87 Å, 3 W at 2.22–2.42 Å
B ×1 at 0.9704 0.6226 0.5175; neighbours 4 B at 1.73–1.92 Å, 4 W at 2.24–3.07 Å
B ×1 at 0.0293 0.3758 0.0288; neighbours 4 B at 1.70–1.87 Å, 3 W at 2.22–2.47 Å
B ×1 at 0.3749 0.6941 0.0057; neighbours 4 B at 1.72–1.83 Å, 4 W at 2.22–2.55 Å
B ×1 at 0.2896 0.9677 0.5005; neighbours 3 B at 1.69–1.78 Å, 4 W at 2.25–2.45 Å
B ×1 at 0.3747 0.0318 0.0305; neighbours 4 B at 1.70–1.94 Å, 3 W at 2.22–2.44 Å
B ×1 at 0.3012 0.6317 0.4818; neighbours 4 B at 1.73–1.99 Å, 3 W at 2.22–2.32 Å
B ×1 at 0.9688 0.2859 0.4961; neighbours 3 B at 1.69–1.82 Å, 4 W at 2.26–2.41 Å
B ×1 at 0.0492 0.6934 0.9673; neighbours 5 B at 1.70–1.84 Å, 4 W at 2.21–2.96 Å
B ×1 at 0.7009 0.3699 0.0204; neighbours 3 B at 1.72–1.80 Å, 4 W at 2.26–2.48 Å
B ×1 at 0.6229 0.9681 0.5129; neighbours 4 B at 1.69–1.92 Å, 3 W at 2.27–2.53 Å
W ×1 at 0.9943 0.9861 0.2695; neighbours 14 B at 2.28–2.77 Å, 4 W at 2.91–3.13 Å
W ×1 at 0.0844 0.0849 0.8186; neighbours 13 B at 2.21–3.07 Å, 3 W at 2.76–3.12 Å
W ×1 at 0.3174 0.3542 0.2587; neighbours 14 B at 2.32–2.57 Å, 3 W at 2.91–3.13 Å
W ×1 at 0.5876 0.5809 0.6953; neighbours 13 B at 2.22–2.99 Å, 2 W at 2.76–2.81 Å
Volume 41.6 Å³ per formula unit, formation energy 0.68 eV per formula unit